Crystal structures (calculated, machine-learned potential, ±0.05 eV/atom)

Sr2MgZrVO6
Space group P1 (No. 1), 11 atoms in the conventional cell
Cell: a = 5.462 Å, b = 5.796 Å, c = 6.282 Å, α = 64.93 °, β = 70.82 °, γ = 65.73 °
Sr ×1 at 0.1524 0.2961 0.2313; neighbours 7 O at 2.45–3.09 Å
Sr ×1 at 0.7685 0.8316 0.4863; neighbours 7 O at 2.39–3.35 Å
Mg ×1 at 0.4943 0.7053 0.1108; neighbours 5 O at 1.95–2.19 Å
Zr ×1 at 0.4579 0.4156 0.6453; neighbours 5 O at 1.98–2.11 Å
V ×1 at 0.0438 0.9708 0.8642; neighbours 4 O at 1.94–2.09 Å
O ×1 at 0.5529 0.3065 0.3481; neighbours 1 Zr at 2.06 Å, 1 Mg at 2.11 Å, 3 Sr at 2.39–3.09 Å
O ×1 at 0.3875 0.6275 0.8740; neighbours 1 Mg at 2.03 Å, 1 V at 2.09 Å, 1 Zr at 2.11 Å, 2 Sr at 2.62–2.81 Å
O ×1 at 0.3183 0.1201 0.8856; neighbours 1 Zr at 1.98 Å, 1 V at 2.08 Å, 1 Mg at 2.19 Å, 2 Sr at 2.53–3.35 Å
O ×1 at 0.8289 0.7507 0.1109; neighbours 1 V at 1.94 Å, 1 Mg at 1.95 Å, 2 Sr at 2.45–2.49 Å
O ×1 at 0.2532 0.7835 0.4203; neighbours 1 Mg at 2.07 Å, 1 Zr at 2.08 Å, 3 Sr at 2.46–3.11 Å
O ×1 at 0.8613 0.3231 0.6303; neighbours 1 V at 2.02 Å, 1 Zr at 2.02 Å, 2 Sr at 2.52–2.56 Å
Volume 161.3 Å³ per formula unit, formation energy -2.905 eV/atom

Zr10C9
Space group C2/c (No. 15), 76 atoms in the conventional cell
Cell: a = 16.223 Å, b = 6.641 Å, c = 10.988 Å, β = 119.45 °
Zr ×8 at 0.1492 0.3729 0.4478; neighbours 6 C at 2.33–2.39 Å, 12 Zr at 3.26–3.35 Å
Zr ×8 at 0.1554 0.8769 0.4557; neighbours 5 C at 2.25–2.38 Å, 12 Zr at 3.21–3.44 Å
Zr ×8 at 0.0524 0.6167 0.1485; neighbours 5 C at 2.26–2.35 Å, 12 Zr at 3.21–3.44 Å
Zr ×8 at 0.0519 0.1330 0.1453; neighbours 5 C at 2.23–2.37 Å, 12 Zr at 3.21–3.46 Å
Zr ×8 at 0.2520 0.3753 0.2505; neighbours 6 C at 2.33–2.38 Å, 12 Zr at 3.26–3.34 Å
C ×8 at 0.8013 0.8773 0.6501; neighbours 6 Zr at 2.30–2.38 Å
C ×8 at 0.7992 0.3738 0.6481; neighbours 6 Zr at 2.25–2.37 Å
C ×8 at 0.0993 0.8761 0.0499; neighbours 6 Zr at 2.32–2.35 Å
C ×4 at 0.0000 0.6232 0.7500; neighbours 6 Zr at 2.33–2.37 Å
C ×8 at 0.0983 0.3740 0.0510; neighbours 6 Zr at 2.23–2.39 Å
Volume 257.7 Å³ per formula unit, formation energy -1.009 eV/atom